Relaxed crystal structures (calculated, machine-learned potential, ±0.05 eV per atom)

### Li2V2Si4O11
Space group P-1 (No. 2), 38 atoms in the conventional cell
Cell: a = 6.885 Å, b = 7.318 Å, c = 8.793 Å, α = 99.78 °, β = 100.77 °, γ = 103.69 °
Li ×2 at 0.3963 0.2064 0.8031; neighbours 4 O at 2.04–2.25 Å
Li ×2 at 0.8724 0.2547 0.8449; neighbours 5 O at 1.92–2.41 Å
V ×2 at 0.1208 0.3804 0.6078; neighbours 6 O at 2.07–2.21 Å
V ×2 at 0.6266 0.3937 0.6057; neighbours 6 O at 2.10–2.24 Å
Si ×2 at 0.7589 0.6117 0.9692; neighbours 4 O at 1.58–1.67 Å
Si ×2 at 0.0375 0.7751 0.7704; neighbours 4 O at 1.61–1.62 Å
Si ×2 at 0.4768 0.7786 0.7730; neighbours 4 O at 1.61–1.63 Å
Si ×2 at 0.2383 0.0244 0.4053; neighbours 4 O at 1.60–1.66 Å
O ×2 at 0.1860 0.3727 0.8458; neighbours 1 Si at 1.58 Å, 1 V at 2.07 Å, 2 Li at 2.12–2.14 Å
O ×2 at 0.6020 0.7470 0.9371; neighbours 2 Si at 1.62–1.65 Å, 1 Li at 2.25 Å
O ×2 at 0.6774 0.4032 0.8507; neighbours 1 Si at 1.60 Å, 2 Li at 1.92–2.04 Å, 1 V at 2.10 Å
O ×2 at 0.9755 0.7366 0.9340; neighbours 2 Si at 1.62–1.67 Å, 1 Li at 2.01 Å
O ×2 at 0.2847 0.8489 0.8143; neighbours 2 Si at 1.61 Å
O ×2 at 0.6043 0.9614 0.7162; neighbours 2 Si at 1.63–1.66 Å, 1 Li at 2.41 Å
O ×2 at 0.3221 0.1920 0.5643; neighbours 1 Si at 1.60 Å, 1 Li at 2.04 Å, 2 V at 2.18–2.21 Å
O ×2 at 0.4214 0.5863 0.6350; neighbours 1 Si at 1.61 Å, 3 V at 2.12–2.24 Å
O ×2 at 0.8151 0.1970 0.5837; neighbours 1 Si at 1.60 Å, 2 V at 2.16 Å, 1 Li at 2.20 Å
O ×2 at 0.9666 0.9507 0.7100; neighbours 2 Si at 1.61–1.64 Å
O ×2 at 0.9370 0.5826 0.6323; neighbours 1 Si at 1.61 Å, 3 V at 2.15–2.20 Å
Volume 206.0 Å³ per formula unit, formation energy -54.30 eV per formula unit

### Ca2Cu3La2O8
Space group I4/mmm (No. 139), 30 atoms in the conventional cell
Cell: a = 3.865 Å, c = 26.518 Å
Ca ×4 at 0.0000 0.0000 0.2948; neighbours 9 O at 2.18–2.95 Å
La ×4 at 0.0000 0.0000 0.4308; neighbours 8 O at 2.38–2.66 Å
Cu ×4 at 0.0000 0.0000 0.1364; neighbours 5 O at 1.97–2.02 Å
Cu ×2 at 0.5000 0.5000 0.5000; neighbours 4 O at 1.93 Å
O ×4 at 0.0000 0.0000 0.2128; neighbours 1 Cu at 2.02 Å, 5 Ca at 2.18–2.74 Å
O ×8 at 0.0000 0.5000 0.1213; neighbours 2 Cu at 1.97 Å, 2 La at 2.38 Å, 2 Ca at 2.95 Å
O ×4 at 0.0000 0.5000 0.0000; neighbours 2 Cu at 1.93 Å, 4 La at 2.66 Å
Volume 198.0 Å³ per formula unit, formation energy -34.49 eV per formula unit

### NdAu2Ga
Space group Fm-3m (No. 225), 16 atoms in the conventional cell
Cell: a = 6.871 Å
Nd ×4 at 0.5000 0.0000 0.0000; neighbours 8 Au at 2.98 Å, 6 Ga at 3.44 Å, 12 Nd at 4.86 Å
Ga ×4 at 0.0000 0.0000 0.0000; neighbours 8 Au at 2.98 Å, 6 Nd at 3.44 Å
Au ×8 at 0.2500 0.2500 0.2500; neighbours 4 Nd at 2.98 Å, 4 Ga at 2.98 Å
Volume 81.1 Å³ per formula unit, formation energy -2.39 eV per formula unit